Mixtures of solids and their lowest-energy products at 0 K (computed)

2 CrO3 + 3 Ag = Ag2CrO4 + AgCrO2   -172 ± 20 kJ/mol
IrO2 + Hg: no products of lower energy found
InF3 + TiF4: no products of lower energy found


SbCl5 + PdCl2: no products of lower energy found
CuBr2 + Sn -> Cu + SnBr2   -1.22 ± 0.08 eV
RhBr3 + RbBr: no products of lower energy found
LiCl + Y: no products of lower energy found
Sb2Te3 + WTe2: no products of lower energy found
PdCl2 + BaCl2: no products of lower energy found
ReF7 + AsF5: no products of lower energy found
3 BeF2 + 3 TlF -> Tl2BeF4 + TlBe2F5   -0.66 ± 0.11 eV


FeF2 + 2 K → Fe + 2 KF   -422 ± 10 kJ/mol
Li2Te + Sr → 2 Li + SrTe   -42 ± 15 kJ/mol


Dy2Te3 + 6 Li = 2 Dy + 3 Li2Te
Formation energies (kJ/mol): Dy2Te3 -797.5; Li 0.0; Dy 0.0; Li2Te -347.7.
ΔE = 2×(0.0) + 3×(-347.7) − 1×(-797.5) − 6×(0.0) ≈ -246 ± 40 kJ/mol

Hg2F2 + 2 CsF = Hg + Cs2HgF4
Formation energies (kJ/mol): Hg2F2 -488.11; CsF -555.31; Hg 0.00; Cs2HgF4 -1613.17.
ΔE = 1×(0.00) + 1×(-1613.17) − 1×(-488.11) − 2×(-555.31) ≈ -14 ± 15 kJ/mol

EuTe + TiTe2: no products of lower energy found

19 PdSe2 + 38 Mn = 4 MnPd3 + 34 MnSe + Pd7Se4
Formation energies (kJ/mol): PdSe2 -94.28; Mn 0.00; MnPd3 -140.53; MnSe -184.80; Pd7Se4 -324.97.
ΔE = 4×(-140.53) + 34×(-184.80) + 1×(-324.97) − 19×(-94.28) − 38×(0.00) ≈ -5379 ± 150 kJ/mol